Crystal structures (computed, ±0.05 eV per atom)

LiNi2P5O16
Space group Pc (No. 7), 48 atoms in the conventional cell
Cell: a = 4.861 Å, b = 6.534 Å, c = 17.809 Å, β = 90.84 °
Li ×2 at 0.7444 0.6210 0.0305
Ni ×2 at 0.2467 0.8209 0.9081
Ni ×2 at 0.7546 0.8241 0.5908
P ×2 at 0.7196 0.5402 0.8700
P ×2 at 0.0024 0.7578 0.7496
P ×2 at 0.2292 0.1229 0.5794
P ×2 at 0.7765 0.8787 0.4218
P ×2 at 0.2747 0.5366 0.6299
O ×2 at 0.2227 0.6129 0.7127
O ×2 at 0.0791 0.9363 0.4341
O ×2 at 0.6632 0.7743 0.4923
O ×2 at 0.6013 0.9602 0.8873
O ×2 at 0.8471 0.8753 0.6911
O ×2 at 0.3890 0.0497 0.1118
O ×2 at 0.4154 0.5726 0.8801
O ×2 at 0.2385 0.3000 0.6426
O ×2 at 0.9207 0.0821 0.5679
O ×2 at 0.9046 0.3661 0.4281
O ×2 at 0.0664 0.6148 0.5753
O ×2 at 0.7720 0.6948 0.3619
O ×2 at 0.1436 0.8845 0.8076
O ×2 at 0.7980 0.3971 0.2871
O ×2 at 0.5759 0.5650 0.6130
O ×2 at 0.3545 0.2279 0.5109
Volume 282.8 Å³ per formula unit, formation energy -51.05 eV per formula unit

CeEuCd2
Space group Fm-3m (No. 225), 16 atoms in the conventional cell
Cell: a = 7.769 Å
Ce ×4 at 0.0000 0.0000 0.0000
Eu ×4 at 0.0000 0.5000 0.0000
Cd ×8 at 0.2500 0.2500 0.2500
Volume 117.2 Å³ per formula unit, formation energy -1.25 eV per formula unit

Sr3SiO
Space group Pnma (No. 62), 20 atoms in the conventional cell
Cell: a = 7.097 Å, b = 10.029 Å, c = 7.086 Å
Sr ×8 at 0.7785 0.9701 0.2211
Sr ×4 at 0.4922 0.7500 0.9425
Si ×4 at 0.0217 0.7500 0.0047
O ×4 at 0.0000 0.5000 0.5000
Volume 126.1 Å³ per formula unit, formation energy -7.48 eV per formula unit

KGdNb2O6
Space group Fm-3m (No. 225), 40 atoms in the conventional cell
Cell: a = 7.969 Å
K ×4 at 0.0000 0.5000 0.0000
Gd ×4 at 0.0000 0.0000 0.0000
Nb ×8 at 0.2500 0.2500 0.7500
O ×24 at 0.7500 0.2500 0.5000
Volume 126.5 Å³ per formula unit, formation energy -28.30 eV per formula unit